Relaxed crystal structure (computed, ±0.05 eV/atom)

C3H12B2N6O6
Space group P2_1/c (No. 14), 116 atoms in the conventional cell
Cell: a = 3.480 Å, b = 19.969 Å, c = 14.024 Å, β = 93.39 °
B ×4 at 0.9382 0.3665 0.1655; neighbours 3 O at 1.36–1.37 Å
B ×4 at 0.8255 0.0090 0.1361; neighbours 3 O at 1.36 Å
H ×4 at 0.0806 0.9214 0.1563; neighbours 1 O at 0.98 Å
H ×4 at 0.1938 0.2061 0.0088; neighbours 1 N at 1.01 Å
H ×4 at 0.7223 0.5247 0.1065; neighbours 1 N at 1.01 Å
H ×4 at 0.6170 0.0557 0.2495; neighbours 1 O at 1.00 Å
H ×4 at 0.3208 0.3402 0.4123; neighbours 1 N at 1.01 Å
H ×4 at 0.3452 0.6452 0.3639; neighbours 1 N at 1.01 Å
H ×4 at 0.8146 0.9331 0.5010; neighbours 1 N at 1.01 Å
H ×4 at 0.8447 0.5431 0.8153; neighbours 1 O at 0.98 Å
H ×4 at 0.7006 0.3192 0.2722; neighbours 1 O at 0.99 Å
H ×4 at 0.8285 0.0552 0.0114; neighbours 1 O at 0.98 Å
H ×4 at 0.9710 0.6822 0.9540; neighbours 1 O at 0.99 Å
H ×4 at 0.3008 0.7672 0.8553; neighbours 1 N at 1.02 Å
C ×4 at 0.4946 0.8138 0.7391; neighbours 3 N at 1.33–1.35 Å
C ×4 at 0.3515 0.2393 0.3959; neighbours 3 N at 1.34 Å
C ×4 at 0.6835 0.8736 0.6125; neighbours 3 N at 1.33 Å
N ×4 at 0.2538 0.1821 0.4379; neighbours 2 C at 1.34 Å
N ×4 at 0.2536 0.4322 0.9297; neighbours 2 H at 1.01 Å, 1 C at 1.33 Å
N ×4 at 0.3918 0.6885 0.3289; neighbours 2 H at 1.01 Å, 1 C at 1.33 Å
N ×4 at 0.4805 0.2446 0.3082; neighbours 2 C at 1.34 Å
N ×4 at 0.5644 0.8742 0.7017; neighbours 2 C at 1.34 Å
N ×4 at 0.3270 0.2039 0.9472; neighbours 2 H at 1.01 Å, 1 C at 1.35 Å
O ×4 at 0.9058 0.1878 0.6074; neighbours 1 H at 0.99 Å, 1 B at 1.36 Å
O ×4 at 0.9061 0.9247 0.3668; neighbours 1 H at 0.98 Å, 1 B at 1.37 Å
O ×4 at 0.7347 0.4872 0.7291; neighbours 1 H at 1.00 Å, 1 B at 1.36 Å
O ×4 at 0.2614 0.5609 0.4245; neighbours 1 H at 0.98 Å, 1 B at 1.36 Å
O ×4 at 0.9957 0.0475 0.8956; neighbours 1 H at 0.98 Å, 1 B at 1.37 Å
O ×4 at 0.8143 0.1368 0.7566; neighbours 1 H at 0.99 Å, 1 B at 1.37 Å
Volume 243.2 Å³ per formula unit, formation energy -0.889 eV/atom